## Relaxed crystal structures (calculated, ±3 kJ/mol per atom)

### Na3ZrTaSi3O12
Space group Cc (No. 9), 80 atoms in the conventional cell
Cell: a = 15.604 Å, b = 9.041 Å, c = 8.965 Å, β = 124.98 °
Na ×4 at 0.7553 0.2283 0.9961
Na ×4 at 0.4985 0.1132 0.7467
Na ×4 at 0.1771 0.9370 0.2386
Zr ×4 at 0.6040 0.2484 0.5672
Ta ×4 at 0.3956 0.2539 0.9389
Si ×4 at 0.4987 0.4565 0.7618
Si ×4 at 0.3555 0.8976 0.7597
Si ×4 at 0.6443 0.8913 0.7412
O ×4 at 0.6530 0.0675 0.7450
O ×4 at 0.3498 0.0788 0.7625
O ×4 at 0.4401 0.5755 0.5903
O ×4 at 0.0652 0.0493 0.9462
O ×4 at 0.2546 0.8335 0.7430
O ×4 at 0.7443 0.8072 0.7666
O ×4 at 0.3633 0.8594 0.5869
O ×4 at 0.6326 0.8436 0.9005
O ×4 at 0.4582 0.8397 0.9456
O ×4 at 0.5390 0.8257 0.5525
O ×4 at 0.5797 0.3513 0.7549
O ×4 at 0.4114 0.3534 0.7559
Volume 259.1 Å³ per formula unit, formation energy -5878 kJ/mol

---

### Na3ZrTaSi3O12
Space group Cc (No. 9), 240 atoms in the conventional cell
Cell: a = 15.625 Å, b = 9.029 Å, c = 22.038 Å, β = 90.36 °
Na ×4 at 0.4906 0.4690 0.4981
Na ×4 at 0.3337 0.0070 0.8321
Na ×4 at 0.6649 0.0058 0.1651
Na ×4 at 0.1856 0.1802 0.2480
Na ×4 at 0.4971 0.1422 0.2488
Na ×4 at 0.6508 0.6805 0.5725
Na ×4 at 0.8308 0.1352 0.5834
Na ×4 at 0.4873 0.1918 0.9185
Na ×4 at 0.1643 0.1377 0.9137
Zr ×4 at 0.9985 0.9999 0.3547
Zr ×4 at 0.3357 0.0027 0.6886
Zr ×4 at 0.6656 0.9989 0.0213
Ta ×4 at 0.4981 0.4969 0.6459
Ta ×4 at 0.3331 0.9964 0.9786
Ta ×4 at 0.6680 0.9988 0.3119
Si ×4 at 0.6460 0.3503 0.2518
Si ×4 at 0.8515 0.8610 0.2461
Si ×4 at 0.5017 0.7945 0.2539
Si ×4 at 0.4797 0.8484 0.5849
Si ×4 at 0.1854 0.8551 0.5852
Si ×4 at 0.3370 0.2916 0.5823
Si ×4 at 0.8125 0.8556 0.9213
Si ×4 at 0.5174 0.8618 0.9120
Si ×4 at 0.6708 0.2965 0.9169
O ×4 at 0.1047 0.9152 0.3129
O ×4 at 0.4168 0.4059 0.2988
O ×4 at 0.4988 0.7050 0.3163
O ×4 at 0.8943 0.0807 0.6825
O ×4 at 0.5798 0.6129 0.6944
O ×4 at 0.5064 0.3282 0.6978
O ×4 at 0.4364 0.9025 0.6465
O ×4 at 0.2426 0.8842 0.6445
O ×4 at 0.3287 0.1805 0.6379
O ×4 at 0.2344 0.0695 0.0259
O ×4 at 0.4170 0.1082 0.0266
O ×4 at 0.3429 0.8151 0.0215
O ×4 at 0.7734 0.9118 0.9838
O ×4 at 0.5816 0.9053 0.9661
O ×4 at 0.6654 0.1969 0.9767
O ×4 at 0.5613 0.0708 0.3499
O ×4 at 0.7449 0.1005 0.3655
O ×4 at 0.6740 0.8129 0.3570
O ×4 at 0.5096 0.3147 0.4122
O ×4 at 0.9078 0.0817 0.4148
O ×4 at 0.5871 0.5982 0.4176
O ×4 at 0.4858 0.6668 0.5843
O ×4 at 0.0939 0.9412 0.5898
O ×4 at 0.4222 0.3939 0.5859
O ×4 at 0.3408 0.8163 0.7491
O ×4 at 0.2370 0.0699 0.7461
O ×4 at 0.4233 0.0914 0.7503
O ×4 at 0.3165 0.1745 0.9213
O ×4 at 0.4269 0.9491 0.9196
O ×4 at 0.2541 0.9053 0.9172
O ×4 at 0.6753 0.8208 0.0807
O ×4 at 0.5756 0.0897 0.0802
O ×4 at 0.7532 0.1052 0.0824
O ×4 at 0.6510 0.1701 0.2542
O ×4 at 0.7569 0.9342 0.2540
O ×4 at 0.5913 0.8885 0.2503
Volume 259.1 Å³ per formula unit, formation energy -5876 kJ/mol

---

### Na5ZrTa3Si6O24
Space group P1 (No. 1), 117 atoms in the conventional cell
Cell: a = 8.919 Å, b = 8.927 Å, c = 22.079 Å, α = 89.45 °, β = 89.91 °, γ = 60.20 °
Na: neighbours 6 to 8 O at 2.31–3.04 Å
Zr: neighbours 6 O at 1.95–2.18 Å
Ta: neighbours 6 O at 1.90–2.06 Å
Si: neighbours 4 O at 1.59–1.65 Å
O: neighbours 1 Si at 1.59–1.65 Å, 0 to 1 Zr at 1.95–2.18 Å, 0 to 3 Na at 2.31–3.04 Å, 0 to 1 Ta at 1.90–2.06 Å
Volume 508.4 Å³ per formula unit, formation energy -11415 kJ/mol

---

### NaTbSi2O6
Space group P-1 (No. 2), 30 atoms in the conventional cell
Cell: a = 5.472 Å, b = 9.358 Å, c = 9.693 Å, α = 117.39 °, β = 97.13 °, γ = 99.85 °
Na ×1 at 0.0000 0.0000 0.0000
Na ×2 at 0.1658 0.6034 0.9357
Tb ×1 at 0.0000 0.5000 0.5000
Tb ×2 at 0.3195 0.7774 0.3636
Si ×2 at 0.7728 0.7615 0.1235
Si ×2 at 0.8936 0.8815 0.6337
Si ×2 at 0.6063 0.6392 0.7493
O ×2 at 0.5008 0.7193 0.1569
O ×2 at 0.9776 0.6755 0.1638
O ×2 at 0.8982 0.9640 0.2115
O ×2 at 0.0352 0.7570 0.5157
O ×2 at 0.7007 0.9482 0.5523
O ×2 at 0.7392 0.7861 0.7143
O ×2 at 0.3071 0.6139 0.7274
O ×2 at 0.6973 0.4742 0.6415
O ×2 at 0.7562 0.7141 0.9356
Volume 140.8 Å³ per formula unit, formation energy -3149 kJ/mol